Crystal structures (computed, machine-learned potential, ±0.07 eV/atom)

### CsNa3H6P4O15
Space group P2_1/c (No. 14), 116 atoms in the conventional cell
Cell: a = 11.291 Å, b = 10.838 Å, c = 11.701 Å, β = 95.23 °
Cs ×4 at 0.7475 0.7719 0.7744; neighbours 14 O at 2.97–4.05 Å
Na ×2 at 0.0000 0.0000 0.0000; neighbours 6 O at 2.35–2.47 Å
Na ×2 at 0.5000 0.5000 0.0000; neighbours 6 O at 2.34–2.47 Å
Na ×4 at 0.3884 0.6223 0.2116; neighbours 6 O at 2.28–2.58 Å
Na ×4 at 0.8919 0.3424 0.7188; neighbours 6 O at 2.25–2.65 Å
P ×4 at 0.6921 0.0117 0.0309; neighbours 4 O at 1.47–1.61 Å
P ×4 at 0.5117 0.8136 0.9999; neighbours 4 O at 1.48–1.60 Å
P ×4 at 0.8195 0.4930 0.0008; neighbours 4 O at 1.48–1.61 Å
P ×4 at 0.9969 0.8020 0.5283; neighbours 4 O at 1.48–1.60 Å
H ×4 at 0.9744 0.6143 0.6902; neighbours 1 O at 0.97 Å
H ×4 at 0.9452 0.4752 0.2353; neighbours 1 O at 0.97 Å
H ×4 at 0.5814 0.4344 0.2635; neighbours 1 O at 0.96 Å
H ×4 at 0.5064 0.3553 0.1782; neighbours 1 O at 0.98 Å
H ×4 at 0.7632 0.3631 0.2161; neighbours 1 O at 0.97 Å
H ×4 at 0.7726 0.3628 0.3463; neighbours 1 O at 0.97 Å
O ×4 at 0.7830 0.9988 0.9478; neighbours 1 P at 1.48 Å, 1 Na at 2.47 Å, 1 Cs at 3.19 Å
O ×4 at 0.7247 0.4373 0.6463; neighbours 1 P at 1.47 Å, 2 Na at 2.25–2.28 Å, 1 Cs at 3.92 Å
O ×4 at 0.4993 0.2982 0.9292; neighbours 1 P at 1.48 Å, 2 Na at 2.33 Å, 1 Cs at 3.51 Å
O ×4 at 0.5088 0.8015 0.8732; neighbours 1 P at 1.49 Å, 1 Na at 2.37 Å, 1 Cs at 3.04 Å
O ×4 at 0.5837 0.4131 0.4650; neighbours 2 P at 1.60 Å
O ×4 at 0.3669 0.3786 0.4511; neighbours 2 P at 1.60 Å, 2 Cs at 3.27–3.75 Å
O ×4 at 0.7024 0.9908 0.4356; neighbours 1 P at 1.48 Å, 2 Na at 2.39–2.47 Å, 1 Cs at 3.48 Å
O ×4 at 0.1722 0.5217 0.8727; neighbours 1 P at 1.48 Å, 1 Cs at 3.38 Å
O ×4 at 0.0409 0.2658 0.8581; neighbours 1 P at 1.49 Å, 1 Na at 2.38 Å, 1 Cs at 2.97 Å
O ×4 at 0.0171 0.7065 0.4422; neighbours 1 P at 1.48 Å, 2 Na at 2.29–2.35 Å, 1 Cs at 3.48 Å
O ×4 at 0.1157 0.6186 0.0584; neighbours 2 P at 1.60 Å, 1 Na at 2.65 Å
O ×4 at 0.9038 0.6039 0.9655; neighbours 2 P at 1.59 Å, 1 Cs at 3.27 Å
O ×4 at 0.9892 0.9730 0.2047; neighbours 2 H at 0.97 Å, 2 Na at 2.30–2.43 Å, 2 Cs at 3.95–4.05 Å
O ×4 at 0.4810 0.9409 0.2980; neighbours 2 H at 0.96 Å, 2 Na at 2.44–2.47 Å, 1 Cs at 3.82 Å
O ×4 at 0.7527 0.3090 0.2808; neighbours 2 H at 0.97 Å, 2 Na at 2.43–2.58 Å
Volume 356.5 Å³ per formula unit, formation energy -2.099 eV/atom

---

### Cs2NiH12S2O14
Space group P2_1/c (No. 14), 62 atoms in the conventional cell
Cell: a = 6.794 Å, b = 14.289 Å, c = 8.838 Å, β = 116.92 °
Cs ×4 at 0.3918 0.1527 0.6279; neighbours 11 O at 3.00–3.94 Å
Ni ×2 at 0.0000 0.5000 0.5000; neighbours 4 O at 1.85–1.89 Å
H ×4 at 0.2474 0.4124 0.7425; neighbours 1 O at 1.00 Å
H ×4 at 0.1675 0.4989 0.8118; neighbours 1 O at 0.97 Å
H ×4 at 0.9253 0.3430 0.1392; neighbours 1 O at 0.97 Å
H ×4 at 0.9710 0.3060 0.3103; neighbours 1 O at 0.98 Å
H ×4 at 0.3242 0.5610 0.3854; neighbours 1 O at 0.99 Å
H ×4 at 0.1491 0.6916 0.4138; neighbours 1 O at 0.98 Å
S ×4 at 0.6809 0.3818 0.8359; neighbours 3 O at 1.49–1.63 Å
O ×4 at 0.6429 0.0330 0.2027; neighbours 1 H at 0.99 Å, 1 S at 1.63 Å, 1 Cs at 3.11 Å
O ×4 at 0.7466 0.4357 0.9969; neighbours 1 S at 1.50 Å, 2 Cs at 3.28–3.36 Å
O ×4 at 0.4533 0.3447 0.7813; neighbours 1 S at 1.49 Å, 2 Cs at 3.00–3.27 Å
O ×4 at 0.1337 0.6134 0.5864; neighbours 1 O at 1.46 Å, 1 Ni at 1.85 Å, 1 Cs at 3.12 Å
O ×4 at 0.1168 0.4519 0.7224; neighbours 2 H at 0.97–1.00 Å, 1 Ni at 1.89 Å, 1 Cs at 3.54 Å
O ×4 at 0.9988 0.2906 0.2138; neighbours 2 H at 0.97 Å, 3 Cs at 3.19–3.94 Å
O ×4 at 0.2548 0.6481 0.4971; neighbours 1 H at 0.98 Å, 1 O at 1.46 Å, 1 Cs at 3.09 Å
Volume 382.5 Å³ per formula unit, formation energy -1.140 eV/atom

---

### Cs2NiH12S2O14
Space group P2_1/c (No. 14), 62 atoms in the conventional cell
Cell: a = 6.307 Å, b = 12.650 Å, c = 9.191 Å, β = 106.87 °
Cs ×4 at 0.1470 0.3546 0.3709; neighbours 11 O at 3.02–3.85 Å
Ni ×2 at 0.5000 0.0000 0.5000; neighbours 6 O at 2.03–2.08 Å
H ×4 at 0.1860 0.0980 0.2928; neighbours 1 O at 0.98 Å
H ×4 at 0.4166 0.1291 0.2658; neighbours 1 O at 0.98 Å
H ×4 at 0.5735 0.0937 0.7742; neighbours 1 O at 0.98 Å
H ×4 at 0.5140 0.1809 0.6492; neighbours 1 O at 0.98 Å
H ×4 at 0.1636 0.9431 0.5943; neighbours 1 O at 0.98 Å
H ×4 at 0.1882 0.8619 0.4753; neighbours 1 O at 0.98 Å
S ×4 at 0.7609 0.1449 0.1040; neighbours 4 O at 1.47 Å
O ×4 at 0.8908 0.2368 0.0810; neighbours 1 S at 1.47 Å, 2 Cs at 3.07 Å
O ×4 at 0.7014 0.0780 0.9672; neighbours 1 S at 1.47 Å, 3 Cs at 3.21–3.46 Å
O ×4 at 0.8983 0.0820 0.2331; neighbours 1 S at 1.48 Å, 2 Cs at 3.02–3.85 Å
O ×4 at 0.5587 0.1819 0.1397; neighbours 1 S at 1.48 Å, 1 Cs at 3.06 Å
O ×4 at 0.3431 0.1121 0.3429; neighbours 2 H at 0.98 Å, 1 Ni at 2.06 Å, 1 Cs at 3.35 Å
O ×4 at 0.4866 0.1068 0.6687; neighbours 2 H at 0.98 Å, 1 Ni at 2.08 Å, 1 Cs at 3.25 Å
O ×4 at 0.2035 0.9375 0.4996; neighbours 2 H at 0.98 Å, 1 Ni at 2.03 Å, 1 Cs at 3.64 Å
Volume 350.9 Å³ per formula unit, formation energy -1.460 eV/atom

---

### Cs3NpH8O9
Space group C2/c (No. 15), 84 atoms in the conventional cell
Cell: a = 12.472 Å, b = 11.392 Å, c = 7.969 Å, β = 91.76 °
Cs ×8 at 0.8008 0.4087 0.0473; neighbours 12 O at 3.03–3.96 Å
Cs ×4 at 0.0000 0.9360 0.7500; neighbours 12 O at 3.07–3.91 Å
Np ×4 at 0.7500 0.2500 0.5000; neighbours 6 O at 1.88–2.39 Å
H ×8 at 0.9403 0.3861 0.4038; neighbours 1 O at 0.97 Å
H ×8 at 0.0967 0.1853 0.6971; neighbours 1 O at 0.97 Å
H ×8 at 0.0141 0.2407 0.5629; neighbours 1 O at 0.99 Å
H ×8 at 0.9698 0.4273 0.6618; neighbours 1 O at 0.99 Å
O ×8 at 0.6852 0.3784 0.3832; neighbours 1 Np at 1.90 Å, 4 Cs at 3.09–3.84 Å
O ×8 at 0.7224 0.3209 0.7070; neighbours 1 Np at 1.88 Å, 4 Cs at 3.03–3.48 Å
O ×8 at 0.9212 0.3435 0.5034; neighbours 1 H at 0.97 Å, 1 Np at 2.39 Å, 4 Cs at 3.22–3.96 Å
O ×8 at 0.0719 0.1821 0.5806; neighbours 2 H at 0.97–0.99 Å, 4 Cs at 3.06–3.25 Å
O ×4 at 0.0000 0.4804 0.7500; neighbours 2 H at 0.99 Å, 4 Cs at 3.18–3.58 Å
Volume 282.9 Å³ per formula unit, formation energy -1.714 eV/atom

---

### CsH5O3
Space group Pca2_1 (No. 29), 72 atoms in the conventional cell
Cell: a = 13.205 Å, b = 6.663 Å, c = 9.013 Å
Cs ×4 at 0.1525 0.9022 0.5067; neighbours 13 O at 2.97–3.91 Å
Cs ×4 at 0.4209 0.5582 0.6145; neighbours 12 O at 3.13–3.99 Å
H ×4 at 0.2247 0.2068 0.2083; neighbours 1 O at 0.97 Å
H ×4 at 0.5341 0.7502 0.3611; neighbours 1 O at 0.96 Å
H ×4 at 0.1943 0.3700 0.4039; neighbours 1 O at 0.99 Å
H ×4 at 0.1772 0.3708 0.5778; neighbours 1 O at 0.99 Å
H ×4 at 0.3910 0.0748 0.5213; neighbours 1 O at 0.98 Å
H ×4 at 0.4259 0.0805 0.6844; neighbours 1 O at 1.00 Å
H ×4 at 0.3753 0.2277 0.3094; neighbours 1 O at 1.00 Å
H ×4 at 0.4581 0.0520 0.3253; neighbours 1 O at 0.99 Å
H ×4 at 0.2935 0.5588 0.2837; neighbours 1 O at 0.98 Å
H ×4 at 0.3758 0.7315 0.3045; neighbours 1 O at 1.00 Å
O ×4 at 0.2690 0.3103 0.2462; neighbours 1 H at 0.97 Å, 3 Cs at 3.23–3.91 Å
O ×4 at 0.4917 0.8141 0.2878; neighbours 1 H at 0.96 Å, 4 Cs at 3.15–3.53 Å
O ×4 at 0.1437 0.3995 0.4816; neighbours 2 H at 0.99 Å, 5 Cs at 3.19–3.99 Å
O ×4 at 0.3734 0.0189 0.6179; neighbours 2 H at 0.98–1.00 Å, 5 Cs at 3.13–3.86 Å
O ×4 at 0.4428 0.1928 0.3536; neighbours 2 H at 0.99 Å, 4 Cs at 3.16–3.89 Å
O ×4 at 0.3024 0.6990 0.3131; neighbours 2 H at 0.98–1.00 Å, 4 Cs at 2.97–3.57 Å
Volume 99.1 Å³ per formula unit, formation energy -1.296 eV/atom

---

### CsH7O4
Space group P2_1/c (No. 14), 48 atoms in the conventional cell
Cell: a = 8.638 Å, b = 5.930 Å, c = 12.359 Å, β = 126.88 °
Cs ×4 at 0.3288 0.1605 0.7645; neighbours 12 O at 3.05–3.84 Å
H ×4 at 0.6151 0.1407 0.6070; neighbours 1 O at 0.99 Å
H ×4 at 0.3909 0.1261 0.5235; neighbours 1 O at 0.99 Å
H ×4 at 0.0759 0.1900 0.3698; neighbours 1 O at 1.01 Å
H ×4 at 0.9309 0.3818 0.2621; neighbours 1 O at 1.00 Å
H ×4 at 0.1466 0.6545 0.5943; neighbours 1 O at 0.98 Å
H ×4 at 0.1982 0.6342 0.9465; neighbours 1 O at 0.97 Å
H ×4 at 0.1578 0.9750 0.9902; neighbours 1 O at 0.98 Å
O ×4 at 0.5051 0.2025 0.6022; neighbours 2 H at 0.99 Å, 4 Cs at 3.05–3.57 Å
O ×4 at 0.0054 0.3330 0.3588; neighbours 2 H at 1.00 Å, 3 Cs at 3.62–3.79 Å
O ×4 at 0.2288 0.6326 0.5650; neighbours 2 H at 0.98 Å, 3 Cs at 3.07–3.75 Å
O ×4 at 0.2007 0.9772 0.3902; neighbours 1 H at 0.97 Å, 2 Cs at 3.21–3.84 Å
Volume 126.6 Å³ per formula unit, formation energy -1.257 eV/atom